BaZnSe2O6 polymorphs (calculated, ±7 meV/atom)

a) P2_1/c, 159.7 Å³ per formula unit, energy above the lowest 11 meV/atom; a = 5.754 Å, b = 12.985 Å, c = 8.559 Å, β = 93.0 °
   Ba: 9 O at 2.68–3.05 Å
   Zn: 4 O at 1.94–2.06 Å
   Se: 3 O at 1.67–1.71 Å
   O: 1 Se at 1.67–1.71 Å, 0 to 1 Zn at 1.94–2.06 Å, 1 to 2 Ba at 2.68–3.05 Å
b) P2_1/c, 159.7 Å³ per formula unit, energy above the lowest 0 meV/atom; a = 5.511 Å, b = 16.390 Å, c = 8.485 Å, β = 123.5 °
   Ba: 11 O at 2.77–3.30 Å
   Zn: 4 O at 1.94–1.98 Å
   Se: 3 O at 1.66–1.71 Å
   O: 1 Se at 1.66–1.71 Å, 0 to 1 Zn at 1.94–1.98 Å, 1 to 3 Ba at 2.77–3.30 Å
c) P2_1/c, 168.6 Å³ per formula unit, energy above the lowest 467 meV/atom; a = 4.980 Å, b = 14.921 Å, c = 9.885 Å, β = 113.3 °
   Ba: 7 O at 2.64–2.84 Å, 1 Se at 3.24 Å
   Zn: 5 O at 1.92–2.32 Å
   Se: 2 to 3 O at 1.62–2.06 Å, 0 to 1 Ba at 3.24 Å
   O: 0 to 1 Se at 1.62–2.06 Å, 0 to 2 Zn at 1.92–2.32 Å, 0 to 2 Ba at 2.64–2.84 Å, 0 to 1 O at 1.47 Å
d) Pc, 158.8 Å³ per formula unit, energy above the lowest 53 meV/atom; a = 4.749 Å, b = 23.735 Å, c = 7.357 Å, β = 130.0 °
   Ba: 9 O at 2.73–3.06 Å
   Zn: 4 O at 1.90–2.06 Å
   Se: 3 O at 1.67–1.73 Å
   O: 1 Se at 1.67–1.73 Å, 0 to 3 Ba at 2.73–3.06 Å, 0 to 1 Zn at 1.90–2.06 Å

* * *

Be polymorphs (±0.15 kcal/mol)

a) P6_3/mmc, 7.9 Å³ per formula unit, energy above the lowest 0.0 kcal/mol; a = 2.264 Å, c = 3.550 Å
   Be (0.667, 0.333, 0.750): 12 Be at 2.20–2.26 Å
b) Im-3m, 7.8 Å³ per formula unit, energy above the lowest 2.1 kcal/mol; a = 2.500 Å
   Be (0.000, 0.000, 0.000): 8 Be at 2.16 Å